# Crystal structure (computed, ±5 kJ/mol per atom)

### Ta3CoAl2C
Space group Fd-3m (No. 227), 112 atoms in the conventional cell, origin choice 2
Cell: a = 11.531 Å
Ta ×48 at 0.6250 0.9354 0.1250; neighbours 2 C at 2.17 Å, 4 Al at 2.75–2.95 Å, 2 Co at 2.95 Å, 8 Ta at 3.05–3.09 Å
Al ×32 at 0.7929 0.2929 0.2929; neighbours 3 Co at 2.49 Å, 3 Al at 2.68 Å, 6 Ta at 2.75–2.95 Å
Co ×16 at 0.0000 0.5000 0.5000; neighbours 6 Al at 2.49 Å, 6 Ta at 2.95 Å
C ×16 at 0.0000 0.0000 0.5000; neighbours 6 Ta at 2.17 Å
Volume 95.8 Å³ per formula unit, formation energy -430 kJ/mol